Relaxed crystal structures (computed, machine-learned potential, ±5 kJ/mol per atom)

### MnNiTe2
Space group P-3m1 (No. 164), 4 atoms in the conventional cell
Cell: a = 4.026 Å, c = 5.990 Å
Mn ×1 at 0.0000 0.0000 0.5000; neighbours 6 Te at 2.83 Å, 2 Ni at 3.00 Å
Ni ×1 at 0.0000 0.0000 0.0000; neighbours 6 Te at 2.70 Å, 2 Mn at 3.00 Å
Te ×2 at 0.6667 0.3333 0.2298; neighbours 3 Ni at 2.70 Å, 3 Mn at 2.83 Å
Volume 84.1 Å³ per formula unit, formation energy -131 kJ/mol
Same arrangement of atoms: VMnTe2

### BiKrF7
Space group P2_1/c (No. 14), 36 atoms in the conventional cell
Cell: a = 5.259 Å, b = 10.597 Å, c = 10.947 Å, β = 95.11 °
Bi ×4 at 0.9001 0.9878 0.7300; neighbours 6 F at 1.96–2.11 Å
Kr ×4 at 0.5176 0.2340 0.5240; neighbours 2 F at 1.78–2.08 Å
F ×4 at 0.3604 0.3778 0.4795; neighbours 1 Kr at 1.78 Å
F ×4 at 0.0031 0.6398 0.1143; neighbours 1 Bi at 1.96 Å
F ×4 at 0.5937 0.6149 0.2479; neighbours 1 Bi at 1.97 Å
F ×4 at 0.6928 0.4368 0.0731; neighbours 1 Kr at 2.08 Å, 1 Bi at 2.11 Å
F ×4 at 0.0876 0.5874 0.3749; neighbours 1 Bi at 1.96 Å
F ×4 at 0.1810 0.4019 0.1907; neighbours 1 Bi at 1.96 Å
F ×4 at 0.7548 0.1268 0.8187; neighbours 1 Bi at 1.96 Å
Volume 151.9 Å³ per formula unit, formation energy -1004 kJ/mol

### EuIrSn2
Space group Cmcm (No. 63), 16 atoms in the conventional cell
Cell: a = 4.336 Å, b = 11.176 Å, c = 7.503 Å
Eu ×4 at 0.0000 0.4343 0.7500; neighbours 5 Ir at 3.10–4.09 Å, 10 Sn at 3.25–3.57 Å, 4 Eu at 4.03–4.34 Å
Sn ×8 at 0.5000 0.3511 0.0481; neighbours 3 Ir at 2.73 Å, 4 Sn at 3.03–3.41 Å, 5 Eu at 3.25–3.57 Å
Ir ×4 at 0.0000 0.2882 0.2500; neighbours 6 Sn at 2.73 Å, 5 Eu at 3.10–4.09 Å
Volume 90.9 Å³ per formula unit, formation energy -257 kJ/mol

### CrPb2
Space group C2/m (No. 12), 12 atoms in the conventional cell
Cell: a = 10.527 Å, b = 4.844 Å, c = 6.249 Å, β = 112.98 °
Cr ×4 at 0.3506 0.5000 0.4105; neighbours 1 Cr at 2.90 Å, 9 Pb at 3.04–3.40 Å
Pb ×4 at 0.1906 0.0000 0.1156; neighbours 4 Cr at 3.11–3.16 Å, 7 Pb at 3.30–3.62 Å
Pb ×4 at 0.0362 0.5000 0.2804; neighbours 5 Cr at 3.04–3.40 Å, 7 Pb at 3.12–3.62 Å
Volume 73.3 Å³ per formula unit, formation energy 118 kJ/mol